Mixtures of solids and their lowest-energy products at 0 K (calculated)

PtO2 + Yb2O3: no products of lower energy found
Gd2Te3 + MoTe2: no products of lower energy found
2 CF4 + 6 SnF2 ⟶ 2 C + Sn3F8 + 3 SnF4   −408 ± 50 kJ/mol
Sm2Te3 + Ho2Te3: no products of lower energy found
2 FeSe + Pd ⟶ FePd + FeSe2   −35 ± 18 kJ/mol
IrF3 + Au: no products of lower energy found
PbCl2 + MoCl6: no products of lower energy found
BCl3 + 3 K ⟶ B + 3 KCl   −866 ± 13 kJ/mol
3 RuCl3 + 4 Ir ⟶ 3 IrCl3 + Ru3Ir   −22 ± 30 kJ/mol
RbI + Tc: no products of lower energy found